# Crystal structures (computed, ±0.03 eV per atom)

### Eu2MnSi2O7
Space group P-42_1m (No. 113), 24 atoms in the conventional cell
Cell: a = 8.110 Å, c = 5.129 Å
Eu ×4; neighbours 8 O at 2.55–2.79 Å
Mn ×2; neighbours 4 O at 2.02 Å
Si ×4; neighbours 4 O at 1.60–1.66 Å
O ×2; neighbours 2 Si at 1.66 Å, 2 Eu at 2.59 Å
O ×4; neighbours 1 Si at 1.60 Å, 3 Eu at 2.58–2.79 Å
O ×8; neighbours 1 Si at 1.63 Å, 1 Mn at 2.02 Å, 2 Eu at 2.55–2.74 Å
Volume 168.7 Å³ per formula unit, formation energy -38.08 eV per formula unit

### SmEuMn4O12
Space group Pm (No. 6), 18 atoms in the conventional cell
Cell: a = 5.135 Å, b = 7.334 Å, c = 5.237 Å, β = 90.03 °
Sm ×1; neighbours 12 O at 2.29–3.20 Å
Eu ×1; neighbours 12 O at 2.28–3.21 Å
Mn ×2; neighbours 6 O at 1.81–1.96 Å
Mn ×2; neighbours 6 O at 1.81–1.97 Å
O ×2; neighbours 2 Mn at 1.81–1.87 Å, 1 Sm at 2.29 Å, 1 Eu at 3.21 Å
O ×2; neighbours 2 Mn at 1.87–1.96 Å, 1 Eu at 2.46 Å, 1 Sm at 2.52 Å
O ×2; neighbours 2 Mn at 1.81–1.88 Å, 1 Eu at 2.29 Å, 1 Sm at 3.20 Å
O ×2; neighbours 2 Mn at 1.87–1.97 Å, 1 Sm at 2.46 Å, 1 Eu at 2.52 Å
O ×1; neighbours 2 Mn at 1.87 Å, 2 Sm at 2.36–2.95 Å
O ×1; neighbours 2 Mn at 1.87 Å, 2 Eu at 2.28–2.90 Å
O ×1; neighbours 2 Mn at 1.88 Å, 2 Sm at 2.29–2.89 Å
O ×1; neighbours 2 Mn at 1.87 Å, 2 Eu at 2.35–2.97 Å
Volume 197.2 Å³ per formula unit, formation energy -36.55 eV per formula unit

### EuMnSnWO6
Space group F-43m (No. 216), 40 atoms in the conventional cell
Cell: a = 8.004 Å
Eu ×4; neighbours 12 O at 2.83 Å
Mn ×4; neighbours 6 O at 2.09 Å
Sn ×4; neighbours 12 O at 2.83 Å
W ×4; neighbours 6 O at 1.91 Å
O ×24; neighbours 1 W at 1.91 Å, 1 Mn at 2.09 Å, 2 Sn at 2.83 Å, 2 Eu at 2.83 Å
Volume 128.2 Å³ per formula unit, formation energy -22.44 eV per formula unit